Polymorphs of Ba2PrSeO6 (computed, ±1.5 kcal/mol)

a) Fm-3m, 150.1 Å³ per formula unit, relative energy 14.2 kcal/mol
   Ba: 12 O at 2.99 Å
   Pr: 6 O at 2.28 Å
   Se: 6 O at 1.94 Å
   O: 1 Se at 1.94 Å, 1 Pr at 2.28 Å, 4 Ba at 2.99 Å
b) P-1, 152.8 Å³ per formula unit, relative energy 0.0 kcal/mol
   Ba: 12 O at 2.59–3.48 Å
   Pr: 6 O at 2.09–2.47 Å
   Se: 3 to 6 O at 1.77–1.84 Å
   O: 1 Pr at 2.09–2.47 Å, 4 Ba at 2.59–3.48 Å, 0 to 1 Se at 1.77–1.84 Å


Bond lengths by coordination number

{"bond": "Pr–Se", "neighbours": "6", "average length, median (Å)": "2.95", "average length, middle 80% (Å)": "2.93–2.97", "crystals": "14", "example": "NaPr2Se3"}
{"bond": "Pr–Se", "neighbours": "7", "average length, median (Å)": "3.04", "average length, middle 80% (Å)": "2.99–3.06", "crystals": "7", "example": "MgPr2Se4"}
{"bond": "Pr–Se", "neighbours": "8", "average length, median (Å)": "3.07", "average length, middle 80% (Å)": "3.04–3.13", "crystals": "31", "example": "Pr9Ga5Se21"}
{"bond": "Pr–Se", "neighbours": "9", "average length, median (Å)": "3.11", "average length, middle 80% (Å)": "3.06–3.21", "crystals": "6", "example": "KPrP2Se6"}


Lowest-energy products of mixtures of solids, 0 K

Pr2Se3 + Tm -> 2 PrSe + TmSe   -37 ± 5 kcal/mol
TcI4 + TmI3: no products of lower energy found


Pr2Se3 + Os: no products of lower energy found

TlCl3 + Nd → Tl + NdCl3
Formation energies (kJ/mol): TlCl3 -313.2; Nd 0.0; Tl 0.0; NdCl3 -1037.6.
ΔE = 1×(0.0) + 1×(-1037.6) − 1×(-313.2) − 1×(0.0) ≈ -724 ± 10 kJ/mol

2 VF5 + 3 Zn → 2 VF2 + 3 ZnF2
Formation energies (kJ/mol): VF5 -1508.4; Zn 0.0; VF2 -851.6; ZnF2 -772.5.
ΔE = 2×(-851.6) + 3×(-772.5) − 2×(-1508.4) − 3×(0.0) ≈ -1004 ± 30 kJ/mol

MgO + Np: no products of lower energy found


17 Pr2Se3 + 12 GeSe2 ⟶ Pr10Se19 + 4 Pr6Ge3Se14   −58 ± 30 kcal/mol
IrSe2 + 3 Ni ⟶ Ir + Ni3Se2   −17 ± 5 kcal/mol


Coordination of Pr by Se alone, 146 crystal sites

neighbours,share
8,77%
6,11%
9,7%
7,5%


Lowest-energy products of mixtures of solids, 0 K

Pr2Se3 + 3 Ca → 2 Pr + 3 CaSe   -272 ± 30 kJ/mol
Nd2Se3 + 2 K → K2Se + 2 NdSe   -141 ± 30 kJ/mol
TlF + HgF2 → TlHgF3   -6 ± 4 kJ/mol
Sb2S3 + Er2S3: no products of lower energy found
PCl5 + ScCl3: no products of lower energy found
GeI4 + CeI3: no products of lower energy found


CuPr3GSe7 (P6_3), G = Si, Ge and Sn (±3 kJ/mol per atom)

compound    a (Å)   c (Å)  G–Se distance (Å)  formation energy (kJ/mol)
CuPr3SiSe7  10.526  5.980  2.24               −1883
CuPr3GeSe7  10.528  6.034  2.31               −1821
CuPr3SnSe7  10.528  6.177  2.47               −1825


Polymorphs of PrSe2 (±1.9 kJ/mol)

1) P2_1/c, 72.8 Å³ per formula unit, energy above the lowest 0.0 kJ/mol; a = 8.397 Å, b = 4.164 Å, c = 8.332 Å, β = 90.1 °
   Pr (0.224, 0.723, 0.373): 9 Se at 2.96–3.22 Å
   Se (0.502, 0.682, 0.117): 1 Se at 2.47 Å, 4 Pr at 2.99–3.22 Å
   Se (0.134, 0.243, 0.125): 5 Pr at 2.96–3.15 Å
2) P4/nmm, 71.8 Å³ per formula unit, energy above the lowest 8.9 kJ/mol; a = 4.125 Å, c = 8.438 Å; origin choice 2
   Pr (0.750, 0.750, 0.725): 9 Se at 3.02–3.11 Å
   Se (0.750, 0.750, 0.366): 5 Pr at 3.02 Å
   Se (0.750, 0.250, 0.000): 4 Pr at 3.11 Å


Lowest-energy products of mixtures of solids, 0 K

Pr2Se3 + MgSe: no products of lower energy found

4 TaI5 + 5 Th ⟶ 4 Ta + 5 ThI4
Formation energies (kJ/mol): TaI5 -293.4; Th 0.0; Ta 0.0; ThI4 -669.9.
ΔE = 4×(0.0) + 5×(-669.9) − 4×(-293.4) − 5×(0.0) ≈ -2176 ± 60 kJ/mol

ZrO2 + TiO2: no products of lower energy found

TcCl4 + AlCl3: no products of lower energy found